Relaxed crystal structures (computed, ±0.03 eV per atom)

K2O2
Space group R-3m (No. 166), 6 atoms in the conventional cell
Cell: a = 4.078 Å, c = 8.734 Å
K ×3 at 0.0000 0.0000 0.5000; neighbours 6 O at 2.77 Å
O ×3 at 0.3333 0.6667 0.6667; neighbours 6 K at 2.77 Å
Volume 84.0 Å³ per formula unit, formation energy -3.24 eV per formula unit

---

Rb2KScBr6
Space group Fm-3m (No. 225), 40 atoms in the conventional cell
Cell: a = 11.293 Å
K ×4 at 0.0000 0.0000 0.5000; neighbours 6 Br at 3.03 Å
Rb ×8 at 0.2500 0.2500 0.7500; neighbours 12 Br at 4.00 Å
Sc ×4 at 0.0000 0.5000 0.5000; neighbours 6 Br at 2.62 Å
Br ×24 at 0.7317 0.0000 0.5000; neighbours 1 Sc at 2.62 Å, 1 K at 3.03 Å, 4 Rb at 4.00 Å
Volume 360.1 Å³ per formula unit, formation energy -19.89 eV per formula unit
Same arrangement of atoms: Ca2AlNbO6, Sr2AlSbO6, Sr2FeRuO6, ZnPb2MoO6

---

Na2CuMoF6
Space group Fm-3m (No. 225), 40 atoms in the conventional cell
Cell: a = 8.346 Å
Na ×8 at 0.2500 0.7500 0.2500
Cu ×4 at 0.0000 0.5000 0.5000; neighbours 6 F at 2.15 Å
Mo ×4 at 0.0000 0.5000 0.0000; neighbours 6 F at 2.03 Å
F ×24 at 0.0000 0.0000 0.7427; neighbours 1 Mo at 2.03 Å, 1 Cu at 2.15 Å
Volume 145.4 Å³ per formula unit, formation energy -22.74 eV per formula unit
Same arrangement of atoms: RbK2PrBr6

---

HgMnC4N4Se4
Space group I-4 (No. 82), 28 atoms in the conventional cell
Cell: a = 11.450 Å, c = 4.530 Å
Mn ×2 at 0.5000 0.0000 0.2500; neighbours 4 N at 2.06 Å
Hg ×2 at 0.5000 0.5000 0.0000; neighbours 4 Se at 2.67 Å
C ×8 at 0.4190 0.2253 0.8746; neighbours 1 N at 1.16 Å, 1 Se at 1.81 Å
Se ×8 at 0.3718 0.3539 0.6763; neighbours 1 C at 1.81 Å, 1 Hg at 2.67 Å
N ×8 at 0.3586 0.9489 0.5015; neighbours 1 C at 1.16 Å, 1 Mn at 2.06 Å
Volume 296.9 Å³ per formula unit, formation energy 2.21 eV per formula unit
Same arrangement of atoms: HgFeC4N4S4

---

ZnCuP2O7
Space group C2 (No. 5), 22 atoms in the conventional cell
Cell: a = 6.651 Å, b = 8.175 Å, c = 4.516 Å, β = 106.91 °
Zn ×2 at 0.5000 0.8177 0.5000; neighbours 4 O at 1.97–2.03 Å
Cu ×2 at 0.5000 0.1967 0.5000; neighbours 6 O at 1.97–2.45 Å
P ×4 at 0.7905 0.0049 0.0923; neighbours 4 O at 1.50–1.57 Å
O ×4 at 0.7817 0.8510 0.2772; neighbours 1 P at 1.52 Å, 1 Cu at 1.97 Å
O ×4 at 0.7894 0.1585 0.2745; neighbours 1 P at 1.50 Å, 1 Zn at 1.97 Å, 1 Cu at 2.45 Å
O ×4 at 0.6179 0.0095 0.7830; neighbours 1 P at 1.53 Å, 1 Cu at 2.00 Å, 1 Zn at 2.03 Å
O ×2 at 0.5000 0.4939 0.0000; neighbours 2 P at 1.57 Å
Volume 117.5 Å³ per formula unit, formation energy -23.65 eV per formula unit

---

LiMnO2
Space group P-1 (No. 2), 16 atoms in the conventional cell
Cell: a = 5.754 Å, b = 5.770 Å, c = 5.856 Å, α = 118.99 °, β = 118.50 °, γ = 90.90 °
Li ×1 at 0.0000 0.5000 0.0000; neighbours 6 O at 2.03–2.13 Å
Li ×1 at 0.5000 0.0000 0.5000; neighbours 6 O at 1.95–2.31 Å
Li ×1 at 0.5000 0.5000 0.5000; neighbours 6 O at 2.12–2.32 Å
Li ×1 at 0.5000 0.0000 0.0000; neighbours 6 O at 2.04–2.15 Å
Mn ×1 at 0.0000 0.0000 0.0000; neighbours 6 O at 1.94–2.18 Å
Mn ×1 at 0.0000 0.5000 0.5000; neighbours 6 O at 1.92–2.16 Å
Mn ×1 at 0.0000 0.0000 0.5000; neighbours 6 O at 1.92–1.95 Å
Mn ×1 at 0.5000 0.5000 0.0000; neighbours 6 O at 2.10–2.17 Å
O ×2 at 0.2200 0.7525 0.4981; neighbours 2 Mn at 1.92 Å, 4 Li at 2.13–2.19 Å
O ×2 at 0.2176 0.2175 0.9559; neighbours 3 Mn at 1.94–2.11 Å, 3 Li at 2.06–2.32 Å
O ×2 at 0.2157 0.7427 0.9590; neighbours 3 Mn at 1.95–2.17 Å, 3 Li at 2.03–2.31 Å
O ×2 at 0.2550 0.2301 0.5095; neighbours 4 Mn at 1.93–2.18 Å, 2 Li at 1.95–2.12 Å
Volume 35.4 Å³ per formula unit, formation energy -8.59 eV per formula unit


KTO2 in R-3m (No. 166): T = La, Pr, Nd, Sm, Eu, Gd, Dy, Ho, Er, Tm, Yb and Lu (±0.03 eV/atom)

| compound | a (Å) | c (Å) | energy of formation (eV/atom) |
| --- | --- | --- | --- |
| KLaO2 | 3.702 | 18.582 | −2.900 |
| KPrO2 | 3.625 | 18.497 | −2.930 |
| KNdO2 | 3.596 | 18.516 | −2.944 |
| KSmO2 | 3.546 | 18.492 | −2.968 |
| KEuO2 | 3.528 | 18.485 | −2.765 |
| KGdO2 | 3.506 | 18.520 | −2.994 |
| KDyO2 | 3.458 | 18.470 | −3.053 |
| KHoO2 | 3.438 | 18.478 | −3.077 |
| KErO2 | 3.422 | 18.471 | −3.095 |
| KTmO2 | 3.405 | 18.443 | −3.103 |
| KYbO2 | 3.391 | 18.408 | −2.945 |
| KLuO2 | 3.370 | 18.457 | −3.110 |


Reactions of solids, 0 K

2 K2O + ZrS2 → 2 K2S + ZrO2   -148 ± 5 kcal/mol
3 BaF2 + Al2S3 → 3 BaS + 2 AlF3   -41 ± 7 kcal/mol
3 Rb2S + 2 ScI3 → 6 RbI + Sc2S3   -242 ± 9 kcal/mol
3 Li2Se + 2 LaF3 → 6 LiF + La2Se3   -28 ± 12 kcal/mol
Cd3N2 + Y2Te3 → 3 CdTe + 2 YN   -112 ± 8 kcal/mol
2 Na2S + HfCl4 → 4 NaCl + HfS2   -100 ± 6 kcal/mol


Median bond lengths in relaxed crystals

bond    neighbours  average length, median (Å)  average length, middle 80% (Å)  crystals  example
K(I)–O  4           2.69                        2.64–2.76                       17        K2Na5Al7Si5O24
K(I)–O  5           2.76                        2.67–2.87                       13        Cs2K2Cd3O5
K(I)–O  6           2.73                        2.28–2.87                       54        K4P2O7
K(I)–O  7           2.84                        2.78–2.97                       5         K2ZrP2O8
K(I)–O  8           2.88                        2.77–2.95                       15        KGdP4O12
K(I)–O  9           2.93                        2.80–3.04                       25        K4Hf5O12
K(I)–O  10          2.94                        2.84–3.07                       6         K2ZrSi2O7
K(I)–O  12          3.05                        2.89–3.15                       17        K4Hf5O12